# Crystal structures (computed, ±0.7 kcal/mol per atom)

Sn7S2I6
Space group C2/m (No. 12), 30 atoms in the conventional cell
Cell: a = 13.897 Å, b = 4.342 Å, c = 17.605 Å, β = 110.09 °
Sn ×4 at 0.9021 0.5000 0.5634; neighbours 4 I at 3.06–3.58 Å
Sn ×4 at 0.8809 0.5000 0.0253; neighbours 3 S at 2.61–2.71 Å, 5 I at 3.48–3.81 Å
Sn ×2 at 0.0000 0.0000 0.5000; neighbours 4 I at 3.82 Å
Sn ×4 at 0.7137 0.5000 0.7778; neighbours 1 S at 2.64 Å, 6 I at 3.14–3.65 Å
S ×4 at 0.1944 0.0000 0.9216; neighbours 4 Sn at 2.61–2.71 Å
I ×4 at 0.7299 0.0000 0.6158; neighbours 7 Sn at 3.06–3.82 Å
I ×4 at 0.0418 0.5000 0.7513; neighbours 4 Sn at 3.14–3.70 Å
I ×4 at 0.1146 0.0000 0.1278; neighbours 6 Sn at 3.23–3.81 Å
Volume 498.9 Å³ per formula unit, formation energy -125 kcal/mol

SnS16I4
Space group P1 (No. 1), 42 atoms in the conventional cell
Cell: a = 11.139 Å, b = 11.370 Å, c = 12.075 Å, α = 64.48 °, β = 68.08 °, γ = 88.19 °
Sn ×1 at 0.0600 0.1187 0.9422; neighbours 4 I at 2.66 Å
Sn ×1 at 0.8907 0.3162 0.4257; neighbours 4 I at 2.66–2.68 Å
S ×1 at 0.6241 0.0155 0.0703; neighbours 2 S at 2.00–2.10 Å
S ×1 at 0.3454 0.0971 0.2206; neighbours 2 S at 1.95–2.21 Å
S ×1 at 0.5314 0.9882 0.7417; neighbours 2 S at 2.05–2.10 Å
S ×1 at 0.9390 0.7337 0.6895; neighbours 2 S at 1.96–2.22 Å
S ×1 at 0.3925 0.8157 0.8570; neighbours 2 S at 1.94–2.10 Å
S ×1 at 0.7038 0.9126 0.7034; neighbours 2 S at 2.05–2.09 Å
S ×1 at 0.4317 0.9571 0.1414; neighbours 2 S at 2.00–2.21 Å
S ×1 at 0.5613 0.6534 0.3727; neighbours 2 S at 1.99–2.13 Å
S ×1 at 0.4317 0.3322 0.9215; neighbours 2 S at 2.00–2.09 Å
S ×1 at 0.3255 0.4810 0.2687; neighbours 2 S at 2.03–2.09 Å
S ×1 at 0.7412 0.7846 0.2758; neighbours 2 S at 2.03–2.13 Å
S ×1 at 0.6118 0.4886 0.3612; neighbours 2 S at 1.99–2.30 Å
S ×1 at 0.1110 0.8001 0.4966; neighbours 2 S at 2.01–2.22 Å
S ×1 at 0.2100 0.5386 0.9337; neighbours 2 S at 2.05–2.08 Å
S ×1 at 0.5374 0.3865 0.9989; neighbours 2 S at 2.00–2.22 Å
S ×1 at 0.7345 0.8620 0.5489; neighbours 2 S at 2.01–2.09 Å
S ×1 at 0.3822 0.7247 0.6203; neighbours 2 S at 2.04–2.13 Å
S ×1 at 0.4905 0.2117 0.1951; neighbours 2 S at 1.95–2.22 Å
S ×1 at 0.4757 0.6326 0.1391; neighbours 2 S at 2.03–2.13 Å
S ×1 at 0.3070 0.8824 0.6624; neighbours 2 S at 1.92–2.13 Å
S ×1 at 0.2560 0.8319 0.0048; neighbours 1 S at 1.94 Å
S ×1 at 0.6741 0.6665 0.6447; neighbours 2 S at 2.01–2.20 Å
S ×1 at 0.0913 0.4972 0.5263; neighbours 2 S at 2.04–2.09 Å
S ×1 at 0.6670 0.9568 0.2405; neighbours 2 S at 2.03–2.10 Å
S ×1 at 0.2165 0.5889 0.7443; neighbours 2 S at 2.04–2.08 Å
S ×1 at 0.6283 0.5165 0.1556; neighbours 3 S at 1.93–2.30 Å
S ×1 at 0.2847 0.4781 0.4537; neighbours 2 S at 2.04–2.09 Å
S ×1 at 0.4188 0.0435 0.5213; neighbours 1 S at 1.92 Å
S ×1 at 0.8334 0.5875 0.7068; neighbours 2 S at 1.96–2.20 Å
S ×1 at 0.2360 0.3456 0.0175; neighbours 2 S at 2.05–2.09 Å
S ×1 at 0.0711 0.6915 0.4170; neighbours 2 S at 2.01–2.09 Å
S ×1 at 0.7909 0.6244 0.0143; neighbours 1 S at 1.93 Å
I ×1 at 0.9561 0.9476 0.8935; neighbours 1 Sn at 2.67 Å
I ×1 at 0.9956 0.5596 0.2337; neighbours 1 Sn at 2.66 Å
I ×1 at 0.9195 0.3154 0.9299; neighbours 1 Sn at 2.67 Å
I ×1 at 0.0479 0.9995 0.1923; neighbours 1 Sn at 2.67 Å
I ×1 at 0.0783 0.1736 0.4697; neighbours 1 Sn at 2.67 Å
I ×1 at 0.7623 0.2095 0.3347; neighbours 1 Sn at 2.68 Å
I ×1 at 0.7216 0.3072 0.6570; neighbours 1 Sn at 2.68 Å
I ×1 at 0.3024 0.2157 0.7554; neighbours 1 Sn at 2.66 Å
Volume 632.4 Å³ per formula unit, formation energy -3 kcal/mol

SnS16I4
Space group Fdd2 (No. 43), 168 atoms in the conventional cell
Cell: a = 20.614 Å, b = 21.365 Å, c = 11.258 Å
Sn ×8 at 0.7500 0.7500 0.2493; neighbours 4 I at 2.67 Å
S ×16 at 0.9010 0.5048 0.1317; neighbours 2 S at 2.06 Å
S ×16 at 0.7394 0.8957 0.4698; neighbours 2 S at 2.06 Å
S ×16 at 0.5730 0.8321 0.0810; neighbours 2 S at 2.06 Å
S ×16 at 0.9093 0.7585 0.0275; neighbours 2 S at 2.06 Å
S ×16 at 0.5939 0.7359 0.7326; neighbours 2 S at 2.06 Å
S ×16 at 0.8299 0.9252 0.4160; neighbours 2 S at 2.06 Å
S ×16 at 0.9837 0.8577 0.5147; neighbours 2 S at 2.06 Å
S ×16 at 0.9981 0.5889 0.8660; neighbours 2 S at 2.06 Å
I ×16 at 0.6074 0.9998 0.6312; neighbours 1 Sn at 2.67 Å
I ×16 at 0.5019 0.8972 0.3648; neighbours 1 Sn at 2.67 Å
Volume 619.7 Å³ per formula unit, formation energy -49 kcal/mol

Tl6SI4
Space group P4/mnc (No. 128), 22 atoms in the conventional cell
Cell: a = 9.047 Å, c = 9.545 Å
Tl ×8 at 0.6891 0.8899 0.5000; neighbours 1 S at 2.98 Å, 6 I at 3.43–3.99 Å
Tl ×4 at 0.0000 0.0000 0.7992; neighbours 1 S at 2.86 Å, 4 I at 3.43 Å
S ×2 at 0.0000 0.0000 0.5000; neighbours 6 Tl at 2.86–2.98 Å
I ×8 at 0.1612 0.3388 0.7500; neighbours 8 Tl at 3.43–3.99 Å
Volume 390.6 Å³ per formula unit, formation energy -140 kcal/mol
Same arrangement of atoms: Tl6SeI4